# Polymorphs of BaVO3 (calculated, from a machine-learned potential, ±0.8 kcal/mol)

a) P-3m1, 62.5 Å³ per formula unit, energy above the lowest 0.0 kcal/mol; a = 5.636 Å, c = 11.359 Å
   Ba: 12 O at 2.75–2.89 Å
   V: 6 O at 1.89–2.02 Å, 0 to 2 V at 2.47 Å
   O: 2 V at 1.89–2.02 Å, 4 Ba at 2.75–2.89 Å

b) Pm-3m, 60.0 Å³ per formula unit, energy above the lowest 0.2 kcal/mol; a = 3.915 Å
   Ba: 12 O at 2.77 Å
   V: 6 O at 1.96 Å
   O: 2 V at 1.96 Å, 4 Ba at 2.77 Å